# Polymorphs of Li5LaO4 (calculated, ±7 meV/atom)

A) P4_2/nmc, 110.7 Å³ per formula unit, energy above the lowest 11 meV/atom; a = 13.619 Å, c = 4.776 Å
   Li: 4 O at 1.84–2.25 Å
   La: 4 O at 2.23–2.37 Å
   O: 4 to 6 Li at 1.84–2.25 Å, 1 La at 2.23–2.37 Å
B) Pbca, 103.1 Å³ per formula unit, energy above the lowest 0 meV/atom; a = 8.976 Å, b = 9.333 Å, c = 9.849 Å
   Li: 3 to 4 O at 1.85–2.23 Å
   La: 8 O at 2.36–3.36 Å
   O: 4 to 5 Li at 1.85–2.23 Å, 2 La at 2.36–3.36 Å

# Polymorphs of Li5Mg (±4 kJ/mol)

1) Cmm2, 122.2 Å³ per formula unit, energy above the lowest 2.0 kJ/mol
   Li: 8 Li at 2.94–3.06 Å
   Li: 4 Li at 2.94 Å, 4 Mg at 2.99 Å
   Li: 6 Li at 2.94–2.99 Å, 2 Mg at 3.00 Å
   Mg: 8 Li at 2.99 Å, 2 Mg at 3.30 Å

2) Cm, 121.7 Å³ per formula unit, energy above the lowest 1.7 kJ/mol
   Li: 6 Li at 2.95–3.00 Å, 3 Mg at 3.04–3.29 Å
   Li: 6 Li at 2.95 Å, 2 Mg at 3.00 Å
   Li: 8 Li at 2.95–3.00 Å
   Li: 6 Li at 2.95 Å, 2 Mg at 3.00 Å
   Li: 6 Li at 2.95–3.00 Å, 3 Mg at 3.03–3.27 Å
   Mg: 10 Li at 3.00–3.29 Å, 2 Mg at 3.32 Å

3) P-62m, 122.5 Å³ per formula unit, energy above the lowest 0.5 kJ/mol
   Li: 10 Li at 3.06 Å, 2 Mg at 3.07 Å
   Li: 9 Li at 3.06 Å, 3 Mg at 3.06 Å
   Mg: 12 Li at 3.06 Å

4) R32, 122.7 Å³ per formula unit, energy above the lowest 0.0 kJ/mol
   Li: 10 Li at 3.06 Å, 2 Mg at 3.07 Å
   Li: 3 Mg at 3.07 Å, 9 Li at 3.07 Å
   Mg: 12 Li at 3.07 Å

# Polymorphs of Li5Mn2Fe3O10 (±3 kcal/mol)

1) P-1, 176.9 Å³ per formula unit, relative energy 6.1 kcal/mol
   Li: 6 O at 1.99–2.42 Å
   Mn: 6 O at 1.84–2.28 Å
   Fe: 6 O at 1.94–2.17 Å
   O: 0 to 3 Fe at 1.94–2.17 Å, 2 to 4 Li at 1.99–2.42 Å, 1 to 2 Mn at 1.84–2.28 Å

2) P-1, 179.6 Å³ per formula unit, relative energy 0.0 kcal/mol
   Li: 6 O at 1.95–2.43 Å
   Mn: 6 O at 1.85–2.35 Å
   Fe: 6 O at 1.93–2.13 Å
   O: 0 to 3 Fe at 1.93–2.13 Å, 2 to 4 Li at 1.95–2.43 Å, 1 to 2 Mn at 1.85–2.35 Å

# Polymorphs of Li5Mn3O8 (±7 meV/atom)

a) P1, 133.7 Å³ per formula unit, relative energy 1 meV/atom; a = 4.895 Å, b = 4.982 Å, c = 5.791 Å, α = 91.0 °, β = 91.0 °, γ = 108.6 °
   Li: 6 O at 1.95–2.36 Å
   Mn: 6 O at 1.85–2.18 Å, 0 to 1 Mn at 2.82 Å
   O: 2 to 3 Mn at 1.85–2.18 Å, 3 to 4 Li at 1.95–2.36 Å
b) P1, 133.7 Å³ per formula unit, relative energy 0 meV/atom; a = 4.895 Å, b = 5.056 Å, c = 5.794 Å, α = 71.5 °, β = 88.9 °, γ = 79.8 °
   Li: 6 O at 1.99–2.32 Å
   Mn: 6 O at 1.84–2.18 Å, 0 to 1 Mn at 2.82 Å
   O: 2 to 3 Mn at 1.84–2.18 Å, 3 to 4 Li at 1.99–2.32 Å
c) C2/m, 133.2 Å³ per formula unit, relative energy 12 meV/atom; a = 10.081 Å, b = 5.627 Å, c = 5.041 Å, β = 111.3 °
   Li: 6 O at 2.00–2.26 Å
   Mn: 6 O at 1.89–2.12 Å, 0 to 1 Mn at 2.78 Å
   O: 2 to 3 Mn at 1.89–2.12 Å, 3 to 4 Li at 2.00–2.26 Å
d) P2/m, 144.7 Å³ per formula unit, relative energy 73 meV/atom; a = 5.121 Å, b = 2.862 Å, c = 9.871 Å, β = 90.0 °
   Li: 4 to 6 O at 1.86–2.09 Å
   Mn: 6 O at 1.89–2.17 Å
   O: 1 to 3 Mn at 1.89–2.17 Å, 1 to 5 Li at 1.86–2.09 Å
e) P-1, 143.0 Å³ per formula unit, relative energy 260 meV/atom; a = 2.793 Å, b = 3.039 Å, c = 18.878 Å, α = 87.8 °, β = 87.5 °, γ = 63.3 °
   Li: 5 to 6 O at 1.92–2.34 Å
   Mn: 6 O at 1.90–2.31 Å, 2 Mn at 2.79 Å
   O: 0 to 3 Mn at 1.90–2.31 Å, 2 to 6 Li at 1.92–2.34 Å
f) P-1, 134.5 Å³ per formula unit, relative energy 31 meV/atom; a = 2.861 Å, b = 4.976 Å, c = 9.953 Å, α = 100.2 °, β = 91.7 °, γ = 104.6 °
   Li: 6 O at 1.98–2.33 Å
   Mn: 6 O at 1.77–2.12 Å
   O: 1 to 3 Mn at 1.77–2.12 Å, 3 to 5 Li at 1.98–2.33 Å

# Polymorphs of Li5Mn3V2O10 (±13 kJ/mol)

1) P1, 181.9 Å³ per formula unit, energy above the lowest 8.8 kJ/mol; a = 5.019 Å, b = 5.139 Å, c = 7.757 Å, α = 72.6 °, β = 73.6 °, γ = 79.1 °
   Li: 5 to 6 O at 1.95–2.27 Å
   Mn: 6 O at 1.90–2.38 Å
   V: 6 O at 1.76–2.15 Å, 1 V at 2.75 Å
   O: 0 to 3 Mn at 1.90–2.38 Å, 1 to 2 V at 1.76–2.15 Å, 1 to 4 Li at 1.95–2.27 Å

2) P-1, 182.6 Å³ per formula unit, energy above the lowest 0.0 kJ/mol; a = 5.116 Å, b = 5.158 Å, c = 7.700 Å, α = 107.9 °, β = 100.4 °, γ = 101.9 °
   Li: 6 O at 1.99–2.40 Å
   Mn: 6 O at 1.92–2.29 Å
   V: 6 O at 1.76–2.09 Å, 1 V at 2.82 Å
   O: 1 to 2 V at 1.76–2.09 Å, 2 to 4 Li at 1.99–2.40 Å, 0 to 3 Mn at 1.92–2.29 Å

# Polymorphs of Li5Mn4O8 (±7 meV/atom)

1) P1, 153.2 Å³ per formula unit, relative energy 6 meV/atom; a = 5.718 Å, b = 6.187 Å, c = 10.164 Å, α = 80.0 °, β = 73.9 °, γ = 62.6 °
   Li: 4 to 6 O at 1.84–2.41 Å
   Mn: 6 O at 1.90–2.45 Å
   O: 3 Mn at 1.90–2.45 Å, 3 to 4 Li at 1.84–2.41 Å

2) C2/m, 154.8 Å³ per formula unit, relative energy 31 meV/atom; a = 10.974 Å, b = 5.665 Å, c = 5.806 Å, β = 121.0 °
   Li: 3 to 6 O at 1.81–2.39 Å
   Mn: 6 O at 1.93–2.38 Å
   O: 3 Mn at 1.93–2.38 Å, 3 Li at 1.81–2.39 Å

3) P1, 153.1 Å³ per formula unit, relative energy 0 meV/atom; a = 5.706 Å, b = 6.178 Å, c = 10.192 Å, α = 80.4 °, β = 73.9 °, γ = 62.6 °
   Li: 4 to 5 O at 1.88–2.40 Å
   Mn: 6 O at 1.90–2.44 Å, 0 to 1 Mn at 2.79 Å
   O: 3 Mn at 1.90–2.44 Å, 3 Li at 1.88–2.40 Å